Crystal structures (calculated, ±0.05 eV per atom)

### Pm2PdPt
Space group Fm-3m (No. 225), 16 atoms in the conventional cell
Cell: a = 7.055 Å
Pm ×8 at 0.7500 0.7500 0.2500
Pd ×4 at 0.5000 0.5000 0.5000
Pt ×4 at 0.0000 0.0000 0.0000
Volume 87.8 Å³ per formula unit, formation energy -3.83 eV per formula unit

### PmPd2Sb
Space group Fm-3m (No. 225), 16 atoms in the conventional cell
Cell: a = 6.782 Å
Pm ×4 at 0.0000 0.0000 0.0000
Sb ×4 at 0.5000 0.5000 0.5000
Pd ×8 at 0.7500 0.7500 0.7500
Volume 78.0 Å³ per formula unit, formation energy -3.82 eV per formula unit

---

### PmPd2Sn
Space group Fm-3m (No. 225), 16 atoms in the conventional cell
Cell: a = 6.774 Å
Pm ×4 at 0.0000 0.0000 0.0000; neighbours 8 Pd at 2.93 Å, 6 Sn at 3.39 Å, 12 Pm at 4.79 Å
Sn ×4 at 0.5000 0.5000 0.5000; neighbours 8 Pd at 2.93 Å, 6 Pm at 3.39 Å
Pd ×8 at 0.7500 0.7500 0.7500; neighbours 4 Sn at 2.93 Å, 4 Pm at 2.93 Å, 6 Pd at 3.39 Å
Volume 77.7 Å³ per formula unit, formation energy -3.68 eV per formula unit

---

### YbPmPd2
Space group Fm-3m (No. 225), 16 atoms in the conventional cell
Cell: a = 6.994 Å
Yb ×4 at 0.0000 0.0000 0.0000; neighbours 8 Pd at 3.03 Å, 6 Pm at 3.50 Å
Pm ×4 at 0.0000 0.0000 0.5000; neighbours 8 Pd at 3.03 Å, 6 Yb at 3.50 Å, 12 Pm at 4.95 Å
Pd ×8 at 0.2500 0.2500 0.7500; neighbours 4 Yb at 3.03 Å, 4 Pm at 3.03 Å
Volume 85.5 Å³ per formula unit, formation energy -3.19 eV per formula unit
Same arrangement of atoms: CeAu2Pb, ThAgHg2, CeAgZn2

---

### Pr3Pd4
Space group R-3 (No. 148), 42 atoms in the conventional cell
Cell: a = 13.569 Å, c = 5.744 Å
Pr ×18 at 0.4989 0.3756 0.0950; neighbours 9 Pd at 2.89–3.36 Å, 9 Pr at 3.53–4.52 Å
Pd ×3 at 0.0000 0.0000 0.0000; neighbours 2 Pd at 2.87 Å, 6 Pr at 2.95 Å
Pd ×3 at 0.0000 0.0000 0.5000; neighbours 2 Pd at 2.87 Å, 6 Pr at 3.01 Å
Pd ×18 at 0.3884 0.9417 0.3886; neighbours 7 Pr at 2.89–3.36 Å, 3 Pd at 2.92–3.00 Å
Volume 152.6 Å³ per formula unit, formation energy -6.07 eV per formula unit
Same arrangement of atoms: Er3Pt4, La3Pd4, Th3Au4, Nd3Au4

---

### PrPd3
Space group Pm-3m (No. 221), 4 atoms in the conventional cell
Cell: a = 4.123 Å
Pr ×1 at 0.5000 0.5000 0.5000; neighbours 12 Pd at 2.92 Å, 6 Pr at 4.12 Å
Pd ×3 at 0.5000 0.0000 0.0000; neighbours 4 Pr at 2.92 Å, 8 Pd at 2.92 Å
Volume 70.1 Å³ per formula unit, formation energy -3.48 eV per formula unit
Same arrangement of atoms: FeCo3, Mg3Ce, LuRh3, PmTm3